## Coordination of Rb by N alone, 155 crystal sites (computed, machine-learned potential)

| neighbours | share |
| --- | --- |
| 3 | 3% |
| 4 | 12% |
| 6 | 17% |
| 7 | 11% |
| 8 | 27% |
| 9 | 6% |
| 10 | 8% |
| 12 | 6% |
| 16 | 3% |
| other | 6% |

---

## Coordination of Rb by O alone, 2851 crystal sites

neighbours  share
10          19%
12          15%
9           13%
8           10%
6           10%
11          9%
5           7%
7           5%
4           4%
13          3%
15          2%
other       4%

---

## Coordination of Rb by S alone, 472 crystal sites

- 4: share 3%
- 5: share 4%
- 6: share 26%
- 7: share 11%
- 8: share 26%
- 9: share 11%
- 10: share 14%
- 11: share 3%
- 12: share 2%
- other: share 1%

---

## Coordination of Rb by Se alone, 266 crystal sites

| neighbours | share |
| --- | --- |
| 4 | 7% |
| 5 | 3% |
| 6 | 17% |
| 7 | 6% |
| 8 | 20% |
| 9 | 17% |
| 10 | 17% |
| 11 | 5% |
| 12 | 7% |
| other | 1% |

---

## Coordination of Re by Cl alone, 33 crystal sites

neighbours: 6
share: 100%

---

## Coordination of Re by O alone, 554 crystal sites

neighbours: 6, 4, 5
share: 55%, 38%, 8%